Crystal structures (computed, ±0.05 eV/atom)

Ta3Ru5B2
Space group P4/mbm (No. 127), 20 atoms in the conventional cell
Cell: a = 9.363 Å, c = 2.991 Å
Ta ×4 at 0.3234 0.1766 0.0000; neighbours 3 B at 2.68–2.84 Å, 10 Ru at 2.78–2.93 Å, 4 Ta at 2.99–3.45 Å
Ta ×2 at 0.0000 0.0000 0.0000; neighbours 8 Ru at 2.62 Å, 6 Ta at 2.99–3.45 Å
B ×4 at 0.1212 0.3788 0.0000; neighbours 6 Ru at 2.17–2.19 Å, 3 Ta at 2.68–2.84 Å
Ru ×8 at 0.0706 0.2182 0.5000; neighbours 2 B at 2.17 Å, 6 Ta at 2.62–2.93 Å, 6 Ru at 2.72–3.04 Å
Ru ×2 at 0.0000 0.5000 0.5000; neighbours 4 B at 2.19 Å, 6 Ru at 2.72–2.99 Å, 4 Ta at 2.78 Å
Volume 131.1 Å³ per formula unit, formation energy −0.539 eV/atom
Same arrangement of atoms: Sc3Rh5B2, Nb3Ru5B2, Sc3Ir5B2

---

TaRuB
Space group Pmma (No. 51), 18 atoms in the conventional cell
Cell: a = 10.776 Å, b = 3.187 Å, c = 6.292 Å
Ta ×4 at 0.9559 0.5000 0.2237; neighbours 5 B at 2.38–2.64 Å, 6 Ru at 2.73–2.86 Å, 6 Ta at 2.97–3.60 Å
Ta ×2 at 0.2500 0.5000 0.1439; neighbours 5 B at 2.46–2.55 Å, 6 Ru at 2.70–2.74 Å, 6 Ta at 3.19–3.21 Å
B ×4 at 0.0847 0.0000 0.0504; neighbours 1 B at 1.93 Å, 6 Ta at 2.38–2.46 Å, 2 Ru at 2.39 Å
B ×2 at 0.2500 0.5000 0.5498; neighbours 6 Ru at 2.23 Å, 3 Ta at 2.55–2.64 Å
Ru ×4 at 0.1248 0.0000 0.4256; neighbours 3 B at 2.23–2.40 Å, 5 Ru at 2.70–3.19 Å, 6 Ta at 2.73–2.86 Å
Ru ×2 at 0.2500 0.0000 0.7979; neighbours 4 B at 2.23–2.39 Å, 6 Ta at 2.70–2.74 Å, 4 Ru at 2.70–3.19 Å
Volume 36.0 Å³ per formula unit, formation energy −0.649 eV/atom